Mixtures of solids and their lowest-energy products at 0 K (calculated, machine-learned potential)

ZrCl4 + Mo: no products of lower energy found
GaCl3 + Ir: no products of lower energy found
10 CrBr3 + 6 Pa ⟶ 7 Cr + 3 CrBr2 + 6 PaBr4   -454 ± 18 kcal/mol
CdO + Os: no products of lower energy found